Relaxed crystal structures (calculated, ±0.05 eV/atom)

Li3Co2Si2O8
Space group P1 (No. 1), 15 atoms in the conventional cell
Cell: a = 4.944 Å, b = 5.248 Å, c = 6.343 Å, α = 89.64 °, β = 89.65 °, γ = 89.67 °
Li ×1 at 0.4978 0.1712 0.9933; neighbours 4 O at 1.91–2.13 Å
Li ×1 at 0.9947 0.8167 0.4994; neighbours 4 O at 1.86–2.05 Å
Li ×1 at 0.0053 0.3442 0.2400; neighbours 4 O at 1.94–2.09 Å
Co ×1 at 0.9924 0.8260 0.9835; neighbours 4 O at 1.92–2.00 Å
Co ×1 at 0.5012 0.1695 0.4987; neighbours 4 O at 1.82–1.90 Å
Si ×1 at 0.9992 0.3261 0.7455; neighbours 4 O at 1.59–1.67 Å
Si ×1 at 0.4874 0.6826 0.2482; neighbours 4 O at 1.60–1.66 Å
O ×1 at 0.1071 0.1888 0.9610; neighbours 1 Si at 1.63 Å, 2 Li at 1.95–2.01 Å, 1 Co at 1.99 Å
O ×1 at 0.6731 0.2715 0.7369; neighbours 1 Si at 1.64 Å, 1 Co at 1.82 Å, 1 Li at 1.91 Å
O ×1 at 0.0660 0.6228 0.7391; neighbours 1 Si at 1.59 Å, 1 Li at 1.86 Å, 1 Co at 1.92 Å
O ×1 at 0.1216 0.1869 0.5293; neighbours 1 Si at 1.67 Å, 1 Co at 1.89 Å, 2 Li at 2.05–2.09 Å
O ×1 at 0.5955 0.8359 0.4561; neighbours 1 Si at 1.64 Å, 1 Co at 1.83 Å, 1 Li at 2.00 Å
O ×1 at 0.5957 0.3833 0.2669; neighbours 1 Si at 1.66 Å, 1 Co at 1.90 Å, 2 Li at 2.04–2.13 Å
O ×1 at 0.1586 0.6830 0.2449; neighbours 1 Si at 1.63 Å, 2 Li at 1.94 Å, 1 Co at 2.00 Å
O ×1 at 0.6065 0.8254 0.0444; neighbours 1 Si at 1.60 Å, 1 Li at 1.92 Å, 1 Co at 1.94 Å
Volume 164.6 Å³ per formula unit, formation energy -2.348 eV/atom

---

Ba4Sr4Co3Cu5O24
Space group P1 (No. 1), 40 atoms in the conventional cell
Cell: a = 7.780 Å, b = 7.784 Å, c = 7.798 Å, α = 90.11 °, β = 90.17 °, γ = 90.03 °
Ba ×1 at 0.2481 0.2457 0.2495; neighbours 12 O at 2.72–2.86 Å
Ba ×1 at 0.2479 0.7560 0.2485; neighbours 12 O at 2.76–2.85 Å
Ba ×1 at 0.7513 0.2439 0.7520; neighbours 12 O at 2.70–2.84 Å
Ba ×1 at 0.7515 0.7546 0.2476; neighbours 12 O at 2.72–2.84 Å
Sr ×1 at 0.2439 0.2387 0.7552; neighbours 12 O at 2.61–2.93 Å
Sr ×1 at 0.2453 0.7596 0.7541; neighbours 12 O at 2.62–2.84 Å
Sr ×1 at 0.7518 0.7604 0.7535; neighbours 12 O at 2.66–2.86 Å
Sr ×1 at 0.7530 0.2398 0.2476; neighbours 12 O at 2.63–2.86 Å
Co ×1 at 0.9809 0.5004 0.5026; neighbours 6 O at 1.77–2.14 Å
Co ×1 at 0.5005 0.4981 0.0141; neighbours 6 O at 1.77–2.07 Å
Co ×1 at 0.4825 0.5007 0.5237; neighbours 6 O at 1.76–2.21 Å
Cu ×1 at 0.9993 0.9998 0.9995; neighbours 6 O at 1.95–1.98 Å
Cu ×1 at 0.9993 0.5000 0.9991; neighbours 6 O at 1.91–2.09 Å
Cu ×1 at 0.9999 0.0000 0.5010; neighbours 6 O at 1.94–2.01 Å
Cu ×1 at 0.4995 0.9992 0.9990; neighbours 6 O at 1.94–2.03 Å
Cu ×1 at 0.5002 0.0005 0.5007; neighbours 6 O at 1.93–2.11 Å
O ×1 at 0.2502 0.9999 0.9903; neighbours 2 Cu at 1.94 Å, 2 Sr at 2.61 Å, 2 Ba at 2.77 Å
O ×1 at 0.2629 0.5009 0.9869; neighbours 1 Co at 1.86 Å, 1 Cu at 2.05 Å, 2 Sr at 2.72 Å, 2 Ba at 2.85 Å
O ×1 at 0.2525 0.0011 0.5115; neighbours 2 Cu at 1.93–1.97 Å, 2 Sr at 2.65–2.67 Å, 2 Ba at 2.80 Å
O ×1 at 0.2564 0.4993 0.5030; neighbours 2 Co at 1.77–2.14 Å, 2 Ba at 2.79–2.82 Å, 2 Sr at 2.82 Å
O ×1 at 0.7482 0.9994 0.9979; neighbours 2 Cu at 1.94–1.95 Å, 2 Sr at 2.66–2.70 Å, 2 Ba at 2.70–2.73 Å
O ×1 at 0.7382 0.5027 0.9917; neighbours 1 Co at 1.86 Å, 1 Cu at 2.03 Å, 2 Sr at 2.74–2.86 Å, 2 Ba at 2.75–2.80 Å
O ×1 at 0.7493 0.9984 0.5024; neighbours 2 Cu at 1.94 Å, 2 Sr at 2.70–2.74 Å, 2 Ba at 2.72–2.75 Å
O ×1 at 0.7530 0.5017 0.5030; neighbours 2 Co at 1.77–2.11 Å, 2 Ba at 2.80 Å, 2 Sr at 2.80–2.85 Å
O ×1 at 0.0034 0.9959 0.7500; neighbours 2 Cu at 1.94 Å, 3 Sr at 2.63–2.68 Å, 1 Ba at 2.75 Å
O ×1 at 0.0107 0.4997 0.7345; neighbours 1 Co at 1.82 Å, 1 Cu at 2.07 Å, 3 Sr at 2.73–2.86 Å, 1 Ba at 2.84 Å
O ×1 at 0.9951 0.0049 0.2512; neighbours 2 Cu at 1.95 Å, 1 Sr at 2.63 Å, 3 Ba at 2.72–2.76 Å
O ×1 at 0.9989 0.4979 0.2676; neighbours 1 Co at 1.84 Å, 1 Cu at 2.09 Å, 3 Ba at 2.76–2.80 Å, 1 Sr at 2.78 Å
O ×1 at 0.4952 0.9953 0.7477; neighbours 2 Cu at 1.93–1.96 Å, 3 Sr at 2.67–2.72 Å, 1 Ba at 2.78 Å
O ×1 at 0.5008 0.5002 0.7485; neighbours 2 Co at 1.76–2.07 Å, 1 Ba at 2.79 Å, 3 Sr at 2.81–2.85 Å
O ×1 at 0.5051 0.0057 0.2504; neighbours 2 Cu at 1.95 Å, 1 Sr at 2.65 Å, 3 Ba at 2.74–2.79 Å
O ×1 at 0.5038 0.4984 0.2407; neighbours 2 Co at 1.77–2.21 Å, 3 Ba at 2.77–2.83 Å, 1 Sr at 2.80 Å
O ×1 at 1.0000 0.2543 0.9993; neighbours 2 Cu at 1.91–1.98 Å, 2 Sr at 2.69–2.73 Å, 2 Ba at 2.73 Å
O ×1 at 0.0000 0.7456 0.9878; neighbours 2 Cu at 1.91–1.98 Å, 2 Sr at 2.65 Å, 2 Ba at 2.80 Å
O ×1 at 0.0040 0.2579 0.5040; neighbours 1 Co at 1.90 Å, 1 Cu at 2.01 Å, 2 Sr at 2.71–2.79 Å, 2 Ba at 2.75 Å
O ×1 at 0.0051 0.7419 0.5095; neighbours 1 Co at 1.89 Å, 1 Cu at 2.01 Å, 2 Sr at 2.67–2.75 Å, 2 Ba at 2.78–2.84 Å
O ×1 at 0.4977 0.2599 0.9932; neighbours 1 Co at 1.86 Å, 1 Cu at 2.03 Å, 2 Sr at 2.71–2.81 Å, 2 Ba at 2.73–2.79 Å
O ×1 at 0.4988 0.7395 0.9864; neighbours 1 Co at 1.89 Å, 1 Cu at 2.02 Å, 2 Sr at 2.68 Å, 2 Ba at 2.83 Å
O ×1 at 0.5097 0.2718 0.4926; neighbours 1 Co at 1.81 Å, 1 Cu at 2.11 Å, 2 Sr at 2.70–2.93 Å, 2 Ba at 2.77–2.78 Å
O ×1 at 0.5058 0.7304 0.5020; neighbours 1 Co at 1.81 Å, 1 Cu at 2.10 Å, 2 Sr at 2.75–2.84 Å, 2 Ba at 2.77–2.82 Å
Volume 472.2 Å³ per formula unit, formation energy -1.612 eV/atom

---

PrCrGe3
Space group P6_3/mmc (No. 194), 10 atoms in the conventional cell
Cell: a = 6.093 Å, c = 5.687 Å
Pr ×2 at 0.3333 0.6667 0.7500; neighbours 12 Ge at 3.06–3.20 Å, 6 Cr at 3.79 Å, 6 Pr at 4.52 Å
Cr ×2 at 0.0000 0.0000 0.0000; neighbours 6 Ge at 2.49 Å, 2 Cr at 2.84 Å, 6 Pr at 3.79 Å
Ge ×6 at 0.8067 0.6135 0.7500; neighbours 2 Cr at 2.49 Å, 2 Ge at 2.56 Å, 4 Pr at 3.06–3.20 Å
Volume 91.4 Å³ per formula unit, formation energy -0.506 eV/atom

---

NaCu2H2Se2O10
Space group P-1 (No. 2), 17 atoms in the conventional cell
Cell: a = 5.525 Å, b = 5.616 Å, c = 7.259 Å, α = 99.18 °, β = 107.10 °, γ = 112.21 °
Na ×1 at 0.0000 0.5000 0.5000; neighbours 8 O at 2.47–2.73 Å
Cu ×1 at 0.0000 0.5000 0.0000; neighbours 6 O at 1.92–2.34 Å
Cu ×1 at 0.5000 0.0000 0.0000; neighbours 6 O at 1.81–2.40 Å
H ×2 at 0.5030 0.7194 0.1997; neighbours 1 O at 0.98 Å
Se ×2 at 0.2188 0.0834 0.3046; neighbours 4 O at 1.61–1.69 Å
O ×2 at 0.0037 0.1873 0.1766; neighbours 1 Se at 1.63 Å, 2 Cu at 2.34–2.40 Å, 1 Na at 2.71 Å
O ×2 at 0.3278 0.2354 0.5416; neighbours 1 Se at 1.61 Å, 1 Na at 2.73 Å
O ×2 at 0.5075 0.1720 0.2460; neighbours 1 Se at 1.69 Å, 1 Cu at 1.87 Å, 1 Na at 2.52 Å
O ×2 at 0.0631 0.7536 0.2554; neighbours 1 Se at 1.64 Å, 1 Cu at 2.00 Å, 1 Na at 2.47 Å
O ×2 at 0.3974 0.6808 0.0552; neighbours 1 H at 0.98 Å, 2 Cu at 1.81–1.92 Å
Volume 189.8 Å³ per formula unit, formation energy -0.975 eV/atom